# Relaxed crystal structures (calculated, machine-learned potential, ±0.05 eV/atom)

### Al2TiCl8
Space group C2/c (No. 15), 44 atoms in the conventional cell
Cell: a = 16.946 Å, b = 7.561 Å, c = 11.725 Å, β = 131.23 °
Ti ×4 at 0.5000 0.5108 0.7500
Al ×8 at 0.4077 0.7554 0.9635
Cl ×8 at 0.3320 0.9836 0.9479
Cl ×8 at 0.4104 0.2468 0.2815
Cl ×8 at 0.5659 0.2642 0.6811
Cl ×8 at 0.1592 0.0137 0.5331
Volume 282.5 Å³ per formula unit, formation energy -1.807 eV/atom

### Co3Al
Space group P6_3/mmc (No. 194), 8 atoms in the conventional cell
Cell: a = 5.047 Å, c = 4.112 Å
Al ×2 at 0.6667 0.3333 0.2500
Co ×6 at 0.1654 0.3308 0.2500
Volume 45.4 Å³ per formula unit, formation energy -0.184 eV/atom
Same arrangement of atoms: K3Sr, TlSn3, InSn3, CeEu3

### Co3Al
Space group Pm-3m (No. 221), 4 atoms in the conventional cell
Cell: a = 3.570 Å
Al ×1 at 0.0000 0.0000 0.0000
Co ×3 at 0.5000 0.5000 0.0000
Volume 45.5 Å³ per formula unit, formation energy -0.171 eV/atom
Same arrangement of atoms: Ca3Mg, CuGa3, Cd3In, Sc3Al

### Co2Al5
Space group P6_3/mmc (No. 194), 28 atoms in the conventional cell
Cell: a = 7.645 Å, c = 7.570 Å
Al ×2 at 0.0000 0.0000 0.0000
Al ×6 at 0.4679 0.9359 0.2500
Al ×12 at 0.1945 0.3890 0.9401
Co ×2 at 0.3333 0.6667 0.7500
Co ×6 at 0.1273 0.2546 0.2500
Volume 95.8 Å³ per formula unit, formation energy -0.432 eV/atom

### Co4Al13
Space group Pnnm (No. 58), 102 atoms in the conventional cell
Cell: a = 12.351 Å, b = 14.382 Å, c = 8.155 Å
Al ×4 at 0.7558 0.9033 0.0000
Al ×4 at 0.8501 0.0648 0.0000
Al ×4 at 0.6578 0.7090 0.0000
Al ×4 at 0.6607 0.5248 0.0000
Al ×4 at 0.8880 0.7562 0.0000
Al ×4 at 0.5717 0.2402 0.0000
Al ×4 at 0.5546 0.9228 0.0000
Al ×2 at 0.0000 0.5000 0.0000
Al ×4 at 0.8467 0.3270 0.0000
Al ×8 at 0.9551 0.1833 0.2232
Al ×8 at 0.6585 0.3689 0.2104
Al ×8 at 0.8290 0.4921 0.2318
Al ×4 at 0.0000 0.0000 0.2510
Al ×8 at 0.7341 0.1794 0.2203
Al ×8 at 0.9713 0.6343 0.2221
Co ×4 at 0.6457 0.0848 0.0000
Co ×4 at 0.8387 0.6006 0.0000
Co ×4 at 0.9519 0.9093 0.0000
Co ×4 at 0.5192 0.3985 0.0000
Co ×8 at 0.6567 0.8228 0.2219
Volume 241.4 Å³ per formula unit, formation energy -0.377 eV/atom

### Co4Al
Space group R-3m (No. 166), 15 atoms in the conventional cell
Cell: a = 2.567 Å, c = 29.924 Å
Al ×3 at 0.0000 0.0000 0.0000
Co ×6 at 0.6667 0.3333 0.7345
Co ×6 at 0.0000 0.0000 0.7998
Volume 56.9 Å³ per formula unit, formation energy -0.024 eV/atom
Same arrangement of atoms: CrPt4, WIr4, Co4Ga, OsPt4

### Co6Al19
Space group C2/m (No. 12), 100 atoms in the conventional cell
Cell: a = 15.097 Å, b = 8.067 Å, c = 12.405 Å, β = 108.36 °
Al ×8 at 0.4920 0.7190 0.8314
Al ×4 at 0.4220 0.0000 0.9205
Al ×4 at 0.2661 0.0000 0.9812
Al ×8 at 0.1782 0.7236 0.8360
Al ×4 at 0.2565 0.0000 0.5236
Al ×4 at 0.0268 0.0000 0.6690
Al ×4 at 0.4111 0.0000 0.7154
Al ×8 at 0.1270 0.8066 0.0239
Al ×4 at 0.1809 0.0000 0.2282
Al ×8 at 0.3711 0.7148 0.6103
Al ×4 at 0.0000 0.7497 0.5000
Al ×4 at 0.0670 0.5000 0.6734
Al ×4 at 0.2107 0.0000 0.7369
Al ×8 at 0.1851 0.7230 0.6137
Co ×4 at 0.0814 0.5000 0.8799
Co ×4 at 0.4089 0.0000 0.5154
Co ×4 at 0.1001 0.0000 0.5162
Co ×4 at 0.1089 0.0000 0.8688
Co ×8 at 0.3252 0.7769 0.7803
Volume 358.5 Å³ per formula unit, formation energy -0.378 eV/atom

### Sr2CoCu2AlO7
Space group Ima2 (No. 46), 52 atoms in the conventional cell
Cell: a = 22.519 Å, b = 5.320 Å, c = 5.262 Å
Sr ×8 at 0.6491 0.9898 0.9876
Al ×4 at 0.0000 0.0000 0.9816
Co ×4 at 0.7500 0.4366 0.0254
Cu ×8 at 0.5608 0.0007 0.4811
O ×4 at 0.7500 0.1040 0.8872
O ×8 at 0.5542 0.8211 0.8020
O ×8 at 0.5551 0.1776 0.1582
O ×8 at 0.6723 0.5244 0.9725
Volume 157.6 Å³ per formula unit, formation energy -2.088 eV/atom